## Relaxed crystal structure (computed, ±0.7 kcal/mol per atom)

### K11Li4Ta15O45
Space group P1 (No. 1), 150 atoms in the conventional cell
Cell: a = 4.023 Å, b = 17.871 Å, c = 28.309 Å, α = 108.39 °, β = 90.01 °, γ = 90.03 °
K: neighbours 9 to 15 O at 2.33–3.54 Å
Li: neighbours 6 O at 2.05–2.34 Å
Ta: neighbours 6 O at 1.87–2.22 Å
O: neighbours 2 Ta at 1.87–2.22 Å, 2 to 4 K at 2.33–3.54 Å, 0 to 2 Li at 2.05–2.34 Å
Volume 965.8 Å³ per formula unit, formation energy −4947 kcal/mol


## Relaxed crystal structure (±0.05 eV per atom)

ScTiTc2
Space group Imm2 (No. 44), 8 atoms in the conventional cell
Cell: a = 3.140 Å, b = 4.386 Å, c = 9.294 Å
Sc ×2 at 0.5000 0.5000 0.2418; neighbours 8 Tc at 2.70–3.15 Å, 4 Ti at 2.98–3.04 Å, 2 Sc at 3.14 Å
Ti ×2 at 0.0000 0.5000 0.5149; neighbours 8 Tc at 2.71–3.24 Å, 4 Sc at 2.98–3.04 Å, 2 Ti at 3.14 Å
Tc ×2 at 0.5000 0.0000 0.4852; neighbours 6 Tc at 2.63–3.35 Å, 4 Ti at 2.71 Å, 4 Sc at 2.85–3.15 Å
Tc ×2 at 0.0000 0.0000 0.2581; neighbours 6 Tc at 2.63–3.35 Å, 4 Sc at 2.70 Å, 4 Ti at 2.75–3.24 Å
Volume 64.0 Å³ per formula unit, formation energy -1.12 eV per formula unit